Relaxed crystal structures (calculated, from a machine-learned potential, ±0.7 kcal/mol per atom)

### PrSmSeS
Space group P4/mmm (No. 123), 4 atoms in the conventional cell
Cell: a = 4.137 Å, c = 5.837 Å
Pr ×1 at 0.0000 0.0000 0.0000; neighbours 2 S at 2.92 Å, 4 Se at 2.93 Å
Sm ×1 at 0.5000 0.5000 0.5000; neighbours 2 Se at 2.92 Å, 4 S at 2.93 Å
Se ×1 at 0.5000 0.5000 0.0000; neighbours 2 Sm at 2.92 Å, 4 Pr at 2.93 Å
S ×1 at 0.0000 0.0000 0.5000; neighbours 2 Pr at 2.92 Å, 4 Sm at 2.93 Å
Volume 99.9 Å³ per formula unit, formation energy -209 kcal/mol

### RbK2MoF6
Space group Fm-3m (No. 225), 40 atoms in the conventional cell
Cell: a = 9.188 Å
K ×8 at 0.2500 0.7500 0.7500; neighbours 12 F at 3.26 Å
Rb ×4 at 0.0000 0.0000 0.5000; neighbours 6 F at 2.56 Å
Mo ×4 at 0.5000 0.5000 0.0000; neighbours 6 F at 2.03 Å
F ×24 at 0.0000 0.0000 0.2213; neighbours 1 Mo at 2.03 Å, 1 Rb at 2.56 Å, 4 K at 3.26 Å
Volume 193.9 Å³ per formula unit, formation energy -633 kcal/mol

### ReSe2
Space group P-1 (No. 2), 12 atoms in the conventional cell
Cell: a = 6.586 Å, b = 6.701 Å, c = 6.706 Å, α = 91.87 °, β = 104.98 °, γ = 118.93 °
Re ×2 at 0.0637 0.3151 0.4914; neighbours 6 Se at 2.43–2.62 Å, 1 Re at 2.84 Å
Re ×2 at 0.4871 0.2905 0.4967; neighbours 6 Se at 2.46–2.59 Å, 2 Re at 2.73–2.84 Å
Se ×2 at 0.2474 0.3816 0.2050; neighbours 3 Re at 2.46 Å
Se ×2 at 0.7197 0.3383 0.2379; neighbours 3 Re at 2.43–2.53 Å
Se ×2 at 0.2263 0.1086 0.7244; neighbours 3 Re at 2.49–2.62 Å
Se ×2 at 0.7556 0.1372 0.6971; neighbours 3 Re at 2.57–2.59 Å
Volume 61.4 Å³ per formula unit, formation energy -31 kcal/mol

### Na6Ga4Si5Ge4S7O48
Space group P1 (No. 1), 222 atoms in the conventional cell
Cell: a = 8.701 Å, b = 14.215 Å, c = 21.818 Å, α = 91.73 °, β = 90.97 °, γ = 91.00 °
Na: neighbours 5 to 9 O at 2.19–3.03 Å
Ga: neighbours 4 to 6 O at 1.77–2.27 Å
Si: neighbours 4 O at 1.57–1.67 Å
Ge: neighbours 4 to 6 O at 1.70–2.21 Å
S: neighbours 4 O at 1.41–1.54 Å
O: neighbours 0 to 1 S at 1.41–1.54 Å, 0 to 1 Ga at 1.77–2.27 Å, 0 to 2 Na at 2.19–3.03 Å, 0 to 1 Ge at 1.70–2.21 Å, 0 to 1 Si at 1.57–1.67 Å
Volume 898.9 Å³ per formula unit, formation energy -3567 kcal/mol


Relaxed crystal structure (±0.05 eV per atom)

### PrSmFe4
Space group F-43m (No. 216), 24 atoms in the conventional cell
Cell: a = 7.397 Å
Pr ×4 at 0.2500 0.2500 0.2500
Sm ×4 at 0.0000 0.5000 0.0000
Fe ×16 at 0.8749 0.3749 0.3749
Volume 101.2 Å³ per formula unit, formation energy 0.04 eV per formula unit
Same arrangement of atoms: TbCu4In, TmNi4Au, LuNi4Cd, ErCu4Ag


Relaxed crystal structures

Pr2Sn3
Space group P-1 (No. 2), 20 atoms in the conventional cell
Cell: a = 6.371 Å, b = 8.416 Å, c = 11.067 Å, α = 107.09 °, β = 96.96 °, γ = 99.99 °
Pr ×2 at 0.3306 0.0328 0.7452
Pr ×2 at 0.9564 0.2509 0.0539
Pr ×2 at 0.5604 0.4286 0.3372
Pr ×2 at 0.1305 0.7540 0.3834
Sn ×2 at 0.0496 0.3530 0.3795
Sn ×2 at 0.3509 0.1677 0.4995
Sn ×2 at 0.4368 0.1672 0.0526
Sn ×2 at 0.3259 0.5984 0.1386
Sn ×2 at 0.2218 0.4066 0.8640
Sn ×2 at 0.1765 0.0376 0.2239
Volume 137.3 Å³ per formula unit, formation energy -4.31 eV per formula unit

Pr3Sn
Space group Pm-3m (No. 221), 4 atoms in the conventional cell
Cell: a = 4.871 Å
Pr ×3 at 0.5000 0.0000 0.0000
Sn ×1 at 0.5000 0.5000 0.5000
Volume 115.5 Å³ per formula unit, formation energy -2.27 eV per formula unit


Crystal structures of Pr2Cu3Sn3 (±5 kJ/mol)

A) P4/mmm, 168.3 Å³ per formula unit, energy above the lowest 185.4 kJ/mol
   Pr: 5 Cu at 3.11–3.64 Å, 5 Sn at 3.30 Å, 8 Pr at 3.48–4.92 Å
   Cu: 1 Cu at 2.80 Å, 4 Sn at 2.83 Å, 4 Pr at 3.11 Å
   Cu: 8 Sn at 2.86 Å, 2 Pr at 3.64 Å
   Sn: 4 Cu at 2.86 Å, 1 Sn at 2.90 Å, 4 Pr at 3.30 Å
   Sn: 8 Cu at 2.83 Å, 2 Pr at 3.30 Å
B) Pm, 174.5 Å³ per formula unit, energy above the lowest 0.0 kJ/mol
   Pr: 8 Sn at 3.23–3.90 Å, 6 Cu at 3.27–3.62 Å, 6 Pr at 4.27–4.44 Å
   Pr: 8 Cu at 3.20–3.51 Å, 6 Sn at 3.29–3.45 Å, 6 Pr at 4.27–4.44 Å
   Cu: 2 Cu at 2.64–2.67 Å, 6 Sn at 2.70–3.16 Å, 4 Pr at 3.51–3.62 Å
   Cu: 4 Sn at 2.52–3.32 Å, 2 Cu at 2.64–2.67 Å, 4 Pr at 3.20–3.30 Å
   Cu: 3 Sn at 2.47–2.49 Å, 6 Pr at 3.27–3.34 Å
   Sn: 6 Cu at 2.56–3.16 Å, 2 Sn at 2.88 Å, 4 Pr at 3.29–3.90 Å
   Sn: 4 Cu at 2.49–3.32 Å, 2 Sn at 2.88 Å, 4 Pr at 3.23–3.25 Å
   Sn: 3 Cu at 2.47–2.52 Å, 6 Pr at 3.29–3.33 Å


Crystal structures of PrNiSn (±0.5 kcal/mol)

1) P-62m, 62.7 Å³ per formula unit, relative energy 1.0 kcal/mol; a = 7.351 Å, c = 4.020 Å
   Pr (0.000, 0.587, 0.000): 5 Ni at 2.99–3.03 Å, 6 Sn at 3.20–3.32 Å, 6 Pr at 3.84–4.02 Å
   Ni (0.667, 0.333, 0.500): 3 Sn at 2.81 Å, 6 Pr at 2.99 Å
   Ni (0.000, 0.000, 0.000): 6 Sn at 2.72 Å, 3 Pr at 3.03 Å
   Sn (0.751, 0.751, 0.500): 4 Ni at 2.72–2.81 Å, 2 Sn at 3.17 Å, 6 Pr at 3.20–3.32 Å
2) Pnma, 64.2 Å³ per formula unit, relative energy 0.0 kcal/mol; a = 7.458 Å, b = 4.582 Å, c = 7.513 Å
   Pr (0.020, 0.250, 0.803): 6 Ni at 3.01–3.49 Å, 6 Sn at 3.18–3.31 Å, 6 Pr at 3.76–4.58 Å
   Ni (0.188, 0.750, 0.580): 4 Sn at 2.63–2.79 Å, 6 Pr at 3.01–3.49 Å
   Sn (0.814, 0.750, 0.592): 4 Ni at 2.63–2.79 Å, 6 Pr at 3.18–3.31 Å


Relaxed crystal structure (±0.05 eV/atom)

Pr2Sn5
Space group Cmmm (No. 65), 28 atoms in the conventional cell
Cell: a = 4.524 Å, b = 35.263 Å, c = 4.604 Å
Pr ×4 at 0.5000 0.5688 0.5000; neighbours 12 Sn at 3.23–3.36 Å, 6 Pr at 4.52–4.85 Å
Pr ×4 at 0.5000 0.7028 0.5000; neighbours 10 Sn at 3.22–3.52 Å, 7 Pr at 4.02–4.73 Å
Sn ×4 at 0.5000 0.8623 0.5000; neighbours 4 Pr at 3.22–3.32 Å, 6 Sn at 3.23–3.29 Å
Sn ×4 at 0.5000 0.7782 0.0000; neighbours 2 Sn at 3.01 Å, 6 Pr at 3.30–3.52 Å
Sn ×2 at 0.5000 0.0000 0.5000; neighbours 8 Sn at 3.23–3.40 Å, 4 Pr at 3.32 Å
Sn ×4 at 0.5000 0.9289 0.0000; neighbours 4 Pr at 3.23 Å, 8 Sn at 3.27–3.40 Å
Sn ×4 at 0.5000 0.6380 0.0000; neighbours 6 Sn at 3.23–3.27 Å, 4 Pr at 3.24–3.36 Å
Sn ×2 at 0.0000 0.0000 0.0000; neighbours 8 Sn at 3.23–3.38 Å, 4 Pr at 3.34 Å
Volume 183.6 Å³ per formula unit, formation energy -0.704 eV/atom